Crystal structures of SrLaPt2 (computed, machine-learned potential, ±3 kJ/mol)

A) Fm-3m, 94.8 Å³ per formula unit, relative energy 0.0 kJ/mol
   Sr: 8 Pt at 3.13 Å, 6 La at 3.62 Å
   La: 8 Pt at 3.13 Å, 6 Sr at 3.62 Å, 12 La at 5.12 Å
   Pt: 4 La at 3.13 Å, 4 Sr at 3.13 Å
B) Imm2, 110.0 Å³ per formula unit, relative energy 81.7 kJ/mol
   Sr: 6 Pt at 3.00–3.09 Å, 6 La at 3.76–4.25 Å, 2 Sr at 4.06 Å
   La: 6 Pt at 2.95–3.10 Å, 6 Sr at 3.76–4.25 Å, 2 La at 4.06 Å
   Pt: 3 La at 2.95–3.10 Å, 3 Sr at 3.00–3.09 Å

* * *

Relaxed crystal structures (±0.03 eV per atom)

### La4PtO7
Space group Cm (No. 8), 24 atoms in the conventional cell
Cell: a = 13.411 Å, b = 4.032 Å, c = 9.351 Å, β = 133.19 °
La ×2 at 0.0937 0.5000 0.3889; neighbours 8 O at 2.38–2.82 Å
La ×2 at 0.9247 0.5000 0.6143; neighbours 8 O at 2.37–3.18 Å
La ×2 at 0.2600 0.0000 0.8452; neighbours 7 O at 2.30–2.74 Å
La ×2 at 0.7572 0.0000 0.1617; neighbours 7 O at 2.29–2.76 Å
Pt ×2 at 0.5058 0.5000 0.9996; neighbours 4 O at 2.03 Å
O ×2 at 0.2140 0.0000 0.5586; neighbours 4 La at 2.30–2.50 Å
O ×2 at 0.8063 0.0000 0.4494; neighbours 4 La at 2.29–2.50 Å
O ×2 at 0.1397 0.5000 0.6979; neighbours 4 La at 2.35–2.51 Å
O ×2 at 0.8774 0.5000 0.3082; neighbours 4 La at 2.35–2.47 Å
O ×2 at 0.0157 0.5000 0.0305; neighbours 2 Pt at 2.03 Å, 4 La at 2.56–3.18 Å
O ×2 at 0.9183 0.0000 0.1114; neighbours 1 Pt at 2.04 Å, 5 La at 2.51–2.82 Å
O ×2 at 0.0964 0.0000 0.8917; neighbours 1 Pt at 2.04 Å, 5 La at 2.51–2.81 Å
Volume 184.3 Å³ per formula unit, formation energy −38.42 eV per formula unit

### La2Pt2O7
Space group Fd-3m (No. 227), 88 atoms in the conventional cell, origin choice 2
Cell: a = 10.488 Å
La ×16 at 0.5000 0.7500 0.2500; neighbours 8 O at 2.27–2.56 Å
Pt ×16 at 0.2500 0.7500 0.0000; neighbours 6 O at 2.04 Å
O ×48 at 0.1688 0.3750 0.3750; neighbours 2 Pt at 2.04 Å, 2 La at 2.56 Å
O ×8 at 0.8750 0.3750 0.3750; neighbours 4 La at 2.27 Å
Volume 144.2 Å³ per formula unit, formation energy −23.32 eV per formula unit

### LaPtO3
Space group Pm-3m (No. 221), 5 atoms in the conventional cell
Cell: a = 4.035 Å
La ×1 at 0.0000 0.0000 0.0000; neighbours 12 O at 2.85 Å
Pt ×1 at 0.5000 0.5000 0.5000; neighbours 6 O at 2.02 Å
O ×3 at 0.5000 0.5000 0.0000; neighbours 2 Pt at 2.02 Å, 4 La at 2.85 Å
Volume 65.7 Å³ per formula unit, formation energy −9.01 eV per formula unit

* * *

Crystal structures of LaPt2Si2 (±3 kJ/mol)

1) I4/mmm, 91.4 Å³ per formula unit, relative energy 30.7 kJ/mol; a = 4.303 Å, c = 9.871 Å
   La (0.000, 0.000, 0.000): 8 Si at 3.27 Å, 10 Pt at 3.33–3.57 Å, 4 La at 4.30 Å
   Si (0.000, 0.500, 0.750): 4 Pt at 2.42 Å, 4 La at 3.27 Å
   Pt (0.000, 0.000, 0.638): 4 Si at 2.42 Å, 1 Pt at 2.73 Å, 5 La at 3.33–3.57 Å
2) I4/mmm, 89.6 Å³ per formula unit, relative energy 46.6 kJ/mol; a = 4.230 Å, c = 10.016 Å
   La (0.000, 0.000, 0.000): 10 Si at 3.23–3.78 Å, 8 Pt at 3.28 Å, 4 La at 4.23 Å
   Si (0.000, 0.000, 0.622): 1 Si at 2.45 Å, 4 Pt at 2.47 Å, 5 La at 3.23–3.78 Å
   Pt (0.500, 0.000, 0.750): 4 Si at 2.47 Å, 4 Pt at 2.99 Å, 4 La at 3.28 Å
3) P4/nmm, 89.4 Å³ per formula unit, relative energy 0.0 kJ/mol; a = 4.262 Å, c = 9.840 Å; origin choice 2
   La (0.750, 0.750, 0.256): 9 Si at 3.21–3.81 Å, 9 Pt at 3.25–3.58 Å, 4 La at 4.26 Å
   Si (0.750, 0.250, 0.500): 4 Pt at 2.44 Å, 4 La at 3.21 Å
   Si (0.750, 0.750, 0.869): 5 Pt at 2.45–2.49 Å, 5 La at 3.25–3.81 Å
   Pt (0.750, 0.250, 0.000): 4 Si at 2.49 Å, 4 Pt at 3.01 Å, 4 La at 3.30 Å
   Pt (0.750, 0.750, 0.620): 5 Si at 2.44 Å, 5 La at 3.25–3.58 Å

* * *

Crystal structures of LaPtSn (±0.5 kcal/mol)

1) Pnma, 70.1 Å³ per formula unit, energy above the lowest 0.0 kcal/mol
   La: 6 Pt at 3.11–3.56 Å, 6 Sn at 3.25–3.42 Å, 6 La at 3.87–4.66 Å
   Sn: 4 Pt at 2.72–2.88 Å, 6 La at 3.25–3.42 Å
   Pt: 4 Sn at 2.72–2.88 Å, 6 La at 3.11–3.56 Å
2) P-62m, 69.5 Å³ per formula unit, energy above the lowest 0.1 kcal/mol
   La: 5 Pt at 3.10–3.13 Å, 6 Sn at 3.31–3.44 Å, 6 La at 3.97–4.16 Å
   Sn: 4 Pt at 2.82–2.90 Å, 2 Sn at 3.29 Å, 6 La at 3.31–3.44 Å
   Pt: 3 Sn at 2.90 Å, 6 La at 3.10 Å
   Pt: 6 Sn at 2.82 Å, 3 La at 3.13 Å

* * *

Relaxed crystal structure (±3 kJ/mol per atom)

### La2Pt2O7
Space group P2_1 (No. 4), 44 atoms in the conventional cell
Cell: a = 7.846 Å, b = 5.594 Å, c = 13.245 Å, β = 98.41 °
La ×2 at 0.2259 0.2686 0.4034
La ×2 at 0.1457 0.8269 0.0750
La ×2 at 0.2826 0.7558 0.6284
La ×2 at 0.3541 0.2867 0.8968
Pt ×2 at 0.0751 0.7721 0.8125
Pt ×2 at 0.0280 0.2692 0.6089
Pt ×2 at 0.4188 0.2719 0.1851
Pt ×2 at 0.4744 0.7664 0.3900
O ×2 at 0.0199 0.9604 0.6801
O ×2 at 0.0788 0.0426 0.9082
O ×2 at 0.1773 0.1692 0.2073
O ×2 at 0.2270 0.8458 0.4056
O ×2 at 0.1229 0.5598 0.9295
O ×2 at 0.0485 0.5666 0.5209
O ×2 at 0.1231 0.4697 0.7296
O ×2 at 0.3733 0.5511 0.0987
O ×2 at 0.4314 0.4550 0.3190
O ×2 at 0.3274 0.8761 0.8109
O ×2 at 0.2718 0.1849 0.5892
O ×2 at 0.4044 0.0714 0.0612
O ×2 at 0.5378 0.0633 0.4790
O ×2 at 0.5096 0.9648 0.2681
Volume 143.8 Å³ per formula unit, formation energy -2152 kJ/mol

* * *

Crystal structures of Li2PtO6 (±1.4 kcal/mol)

a) C2/m, 85.1 Å³ per formula unit, relative energy 0.0 kcal/mol; a = 4.761 Å, b = 10.070 Å, c = 3.715 Å, β = 107.2 °
   Li (0.000, 0.318, 0.000): 6 O at 1.98–2.07 Å
   Pt (0.000, 0.000, 0.000): 6 O at 2.01–2.03 Å
   O (0.062, 0.157, 0.700): 1 O at 1.43 Å, 1 Pt at 2.01 Å, 2 Li at 2.03–2.07 Å
   O (0.054, 0.500, 0.830): 1 O at 1.50 Å, 2 Li at 1.98 Å, 1 Pt at 2.03 Å

b) P-1, 93.7 Å³ per formula unit, relative energy 15.7 kcal/mol; a = 3.702 Å, b = 5.273 Å, c = 5.350 Å, α = 68.2 °, β = 86.6 °, γ = 75.2 °
   Li (0.762, 0.436, 0.299): 6 O at 1.97–2.39 Å
   Pt (0.000, 0.000, 0.000): 6 O at 1.85–2.03 Å
   O (0.596, 0.126, 0.227): 1 O at 1.41 Å, 1 Pt at 2.01 Å, 1 Li at 2.05 Å
   O (0.751, 0.738, 0.917): 1 O at 1.41 Å, 1 Pt at 2.03 Å, 2 Li at 2.07–2.26 Å
   O (0.793, 0.309, 0.695): 1 Pt at 1.85 Å, 3 Li at 1.97–2.39 Å

* * *

Relaxed crystal structures (±1.2 kcal/mol per atom)

Li2PtSn
Space group F-43m (No. 216), 16 atoms in the conventional cell
Cell: a = 6.249 Å
Li ×4 at 0.7500 0.2500 0.2500
Li ×4 at 0.0000 0.0000 0.0000
Sn ×4 at 0.7500 0.2500 0.7500
Pt ×4 at 0.5000 0.5000 0.5000
Volume 61.0 Å³ per formula unit, formation energy −58 kcal/mol

---

LiTaPt2
Space group Pmm2 (No. 25), 4 atoms in the conventional cell
Cell: a = 2.763 Å, b = 4.540 Å, c = 4.767 Å
Li ×1 at 0.5000 0.5000 0.1743
Ta ×1 at 0.5000 0.0000 0.5563
Pt ×1 at 0.0000 0.0000 0.0706
Pt ×1 at 0.0000 0.5000 0.6988
Volume 59.8 Å³ per formula unit, formation energy −51 kcal/mol

* * *

Isostructural LiPt2X, X = Al, Ga and In, Fm-3m (No. 225) (±5 kJ/mol per atom)

| compound | a (Å) | volume per formula unit (Å³) | X–Pt distance (Å) | energy of formation (kJ/mol) |
| --- | --- | --- | --- | --- |
| LiPt2Al | 5.929 | 52.1 | 2.57 | -346 |
| LiPt2Ga | 5.961 | 52.9 | 2.58 | -275 |
| LiPt2In | 6.209 | 59.8 | 2.69 | -215 |